Lowest-energy products of mixtures of solids, 0 K (calculated, machine-learned potential)

10 YbF3 + 3 Gd ⟶ 9 YbF2 + YbGd3F12
Formation energies (kJ/mol): YbF3 -1637.40; Gd 0.00; YbF2 -1143.25; YbGd3F12 -6726.77.
ΔE = 9×(-1143.25) + 1×(-6726.77) − 10×(-1637.40) − 3×(0.00) ≈ -642 ± 80 kJ/mol

BeCl2 + PCl5: no products of lower energy found

Ac2S3 + 3 Dy ⟶ 2 Ac + 3 DyS
Formation energies (kJ/mol): Ac2S3 -1200; Dy 0; Ac 0; DyS -442.
ΔE = 2×(0) + 3×(-442) − 1×(-1200) − 3×(0) = -126 ± 70 kJ/mol

PdF2 + HoF3: no products of lower energy found

TmI3 + TbI3: no products of lower energy found

Sm2O3 + 2 H2O ⟶ SmH3O3 + SmHO2
Formation energies (kJ/mol): Sm2O3 -1818; H2O -323; SmH3O3 -1440; SmHO2 -1094.
ΔE = 1×(-1440) + 1×(-1094) − 1×(-1818) − 2×(-323) = -70 ± 30 kJ/mol